## Relaxed crystal structure (computed, ±0.03 eV/atom)

### Fe4O5F3
Space group P1 (No. 1), 24 atoms in the conventional cell
Cell: a = 4.645 Å, b = 5.895 Å, c = 9.760 Å, α = 107.57 °, β = 93.82 °, γ = 90.07 °
Fe ×1 at 0.5548 0.8773 0.2363; neighbours 4 O at 1.88–1.95 Å, 2 F at 2.07–2.28 Å
Fe ×1 at 0.4993 0.6287 0.7469; neighbours 4 O at 1.84–1.87 Å, 2 F at 2.07–2.09 Å
Fe ×1 at 0.4464 0.1338 0.7705; neighbours 5 O at 1.89–2.00 Å
Fe ×1 at 0.4869 0.3762 0.2714; neighbours 4 O at 1.89–1.95 Å, 2 F at 2.07–2.19 Å
Fe ×1 at 0.9708 0.4950 0.9907; neighbours 3 O at 1.87–1.92 Å, 3 F at 2.00–2.04 Å
Fe ×1 at 0.0229 0.2536 0.4940; neighbours 3 O at 1.88–1.92 Å, 3 F at 1.99–2.04 Å
Fe ×1 at 0.0050 0.0030 0.0078; neighbours 4 O at 1.88–2.03 Å, 2 F at 2.03 Å
Fe ×1 at 0.0089 0.7385 0.4884; neighbours 3 O at 1.88–1.99 Å, 3 F at 1.98–2.02 Å
O ×1 at 0.1995 0.4541 0.4046; neighbours 3 Fe at 1.88 Å
O ×1 at 0.1675 0.2037 0.9091; neighbours 3 Fe at 1.89–1.92 Å
O ×1 at 0.3037 0.8173 0.6544; neighbours 3 Fe at 1.84–1.99 Å
O ×1 at 0.3056 0.0759 0.1536; neighbours 3 Fe at 1.88–1.95 Å
O ×1 at 0.3038 0.3392 0.6551; neighbours 3 Fe at 1.87–1.97 Å
O ×1 at 0.6852 0.9117 0.8468; neighbours 3 Fe at 1.84–2.03 Å
O ×1 at 0.6792 0.4307 0.8415; neighbours 3 Fe at 1.86–1.97 Å
O ×1 at 0.7135 0.1742 0.3522; neighbours 3 Fe at 1.88–1.90 Å
O ×1 at 0.6997 0.6743 0.3449; neighbours 3 Fe at 1.89–1.93 Å
O ×1 at 0.8165 0.7941 0.0915; neighbours 3 Fe at 1.88–1.91 Å
F ×1 at 0.2147 0.9489 0.4012; neighbours 3 Fe at 1.98–2.28 Å
F ×1 at 0.1959 0.6973 0.9022; neighbours 3 Fe at 2.00–2.09 Å
F ×1 at 0.2974 0.5744 0.1487; neighbours 3 Fe at 2.04–2.07 Å
F ×1 at 0.8035 0.5488 0.5950; neighbours 3 Fe at 2.02–2.07 Å
F ×1 at 0.7849 0.3036 0.0998; neighbours 3 Fe at 2.00–2.19 Å
F ×1 at 0.8345 0.0457 0.5930; neighbours 2 Fe at 1.99 Å
Volume 127.1 Å³ per formula unit, formation energy −1.857 eV/atom